Relaxed crystal structures (calculated, ±4 kJ/mol per atom)

### ThNF
Space group R-3m (No. 166), 18 atoms in the conventional cell
Cell: a = 3.994 Å, c = 20.131 Å
Th ×6 at 0.3333 0.6667 0.9277; neighbours 4 N at 2.37 Å, 4 F at 2.58–2.61 Å
N ×6 at 0.6667 0.3333 0.7119; neighbours 4 Th at 2.37 Å
F ×6 at 0.0000 0.0000 0.8672; neighbours 4 Th at 2.58–2.61 Å
Volume 46.3 Å³ per formula unit, formation energy -869 kJ/mol
Same arrangement of atoms: PrOF, YOF, TbOF, CeOF

---

### Li2FeTiO4
Space group C2/m (No. 12), 64 atoms in the conventional cell
Cell: a = 10.248 Å, b = 5.917 Å, c = 10.226 Å, β = 109.96 °
Li ×8 at 0.9971 0.7531 0.7460; neighbours 6 O at 2.06–2.16 Å
Li ×2 at 0.5000 0.0000 0.0000; neighbours 6 O at 2.19–2.22 Å
Li ×2 at 0.5000 0.5000 0.5000; neighbours 6 O at 2.19–2.24 Å
Li ×4 at 0.2598 0.0000 0.7413; neighbours 6 O at 2.09–2.40 Å
Ti ×2 at 0.0000 0.0000 0.0000; neighbours 6 O at 1.95–1.98 Å
Ti ×2 at 0.5000 0.0000 0.5000; neighbours 6 O at 1.94–2.00 Å
Ti ×4 at 0.2447 0.5000 0.7554; neighbours 6 O at 1.88–2.04 Å
Fe ×4 at 0.2500 0.2500 0.5000; neighbours 6 O at 2.04–2.13 Å
Fe ×4 at 0.2500 0.7500 0.0000; neighbours 6 O at 2.04–2.14 Å
O ×4 at 0.1305 0.5000 0.8657; neighbours 1 Ti at 1.88 Å, 2 Fe at 2.10 Å, 3 Li at 2.11–2.22 Å
O ×4 at 0.6401 0.5000 0.3729; neighbours 2 Fe at 2.04 Å, 1 Ti at 2.04 Å, 3 Li at 2.10–2.24 Å
O ×4 at 0.3860 0.0000 0.6179; neighbours 1 Ti at 1.94 Å, 3 Li at 2.06–2.09 Å, 2 Fe at 2.11 Å
O ×4 at 0.3778 0.5000 0.1100; neighbours 1 Ti at 1.95 Å, 2 Fe at 2.04 Å, 3 Li at 2.16–2.40 Å
O ×8 at 0.1240 0.7272 0.6280; neighbours 2 Ti at 1.98–2.00 Å, 3 Li at 2.06–2.19 Å, 1 Fe at 2.13 Å
O ×8 at 0.1224 0.2254 0.1267; neighbours 2 Ti at 1.98 Å, 3 Li at 2.07–2.19 Å, 1 Fe at 2.14 Å
Volume 72.9 Å³ per formula unit, formation energy -1912 kJ/mol

---

### Al2O3
Space group Pnnm (No. 58), 10 atoms in the conventional cell
Cell: a = 4.599 Å, b = 9.578 Å, c = 2.990 Å
Al ×4 at 0.9109 0.8312 0.0000; neighbours 4 O at 1.67–1.80 Å
O ×4 at 0.2283 0.7218 0.0000; neighbours 3 Al at 1.79 Å
O ×2 at 0.5000 0.5000 0.5000; neighbours 2 Al at 1.67 Å
Volume 65.9 Å³ per formula unit, formation energy -1612 kJ/mol